Relaxed crystal structures (computed, from a machine-learned potential, ±0.05 eV/atom)

### NaLaNb3SiP5O24
Space group P1 (No. 1), 105 atoms in the conventional cell
Cell: a = 8.704 Å, b = 8.722 Å, c = 22.564 Å, α = 90.02 °, β = 90.29 °, γ = 119.89 °
Na: neighbours 6 to 7 O at 2.32–3.04 Å
La: neighbours 6 to 8 O at 2.32–2.96 Å
Nb: neighbours 6 O at 1.86–2.08 Å
Si: neighbours 4 O at 1.57–1.65 Å
P: neighbours 4 O at 1.49–1.57 Å
O: neighbours 0 to 1 P at 1.49–1.57 Å, 0 to 1 Nb at 1.86–2.08 Å, 0 to 1 Si at 1.57–1.65 Å, 0 to 1 La at 2.32–2.96 Å, 0 to 1 Na at 2.32–3.04 Å
Volume 495.1 Å³ per formula unit, formation energy -2.798 eV/atom

### LiVH2P2O8
Space group Cc (No. 9), 112 atoms in the conventional cell
Cell: a = 9.870 Å, b = 17.000 Å, c = 8.337 Å, β = 122.93 °
Li ×4 at 0.5970 0.8754 0.0640; neighbours 5 O at 2.01–2.26 Å
Li ×4 at 0.4451 0.6569 0.4078; neighbours 4 O at 1.86–2.00 Å
V ×4 at 0.9628 0.8276 0.3490; neighbours 5 O at 1.91–2.17 Å
V ×4 at 0.3918 0.8208 0.2634; neighbours 6 O at 1.94–2.13 Å
P ×4 at 0.3326 0.5154 0.1951; neighbours 4 O at 1.49–1.57 Å
P ×4 at 0.6841 0.7152 0.2980; neighbours 4 O at 1.52–1.55 Å
P ×4 at 0.0836 0.7263 0.2135; neighbours 4 O at 1.52–1.56 Å
P ×4 at 0.3607 0.9708 0.1985; neighbours 4 O at 1.52–1.58 Å
H ×4 at 0.1169 0.5870 0.1227; neighbours 1 O at 0.99 Å
H ×4 at 0.6995 0.9478 0.4011; neighbours 1 O at 0.99 Å
H ×4 at 0.8384 0.5877 0.2661; neighbours 1 O at 0.98 Å
H ×4 at 0.6402 0.5213 0.4297; neighbours 1 O at 1.02 Å
O ×4 at 0.8378 0.9261 0.1987; neighbours 1 P at 1.52 Å, 1 V at 2.05 Å, 1 Li at 2.18 Å
O ×4 at 0.3125 0.5508 0.0109; neighbours 1 H at 0.99 Å, 1 P at 1.56 Å
O ×4 at 0.4777 0.5541 0.3598; neighbours 1 P at 1.49 Å, 1 Li at 1.86 Å
O ×4 at 0.2597 0.7307 0.2756; neighbours 1 P at 1.52 Å, 1 Li at 1.99 Å, 1 V at 2.05 Å
O ×4 at 0.1735 0.5375 0.1843; neighbours 1 H at 0.99 Å, 1 P at 1.57 Å
O ×4 at 0.6318 0.6613 0.1239; neighbours 1 P at 1.55 Å, 1 V at 1.98 Å
O ×4 at 0.7514 0.7941 0.2761; neighbours 1 P at 1.55 Å, 1 V at 1.92 Å, 1 Li at 2.10 Å
O ×4 at 0.9991 0.6680 0.0474; neighbours 1 P at 1.53 Å, 1 V at 2.01 Å
O ×4 at 0.0089 0.8106 0.1565; neighbours 1 P at 1.56 Å, 1 Li at 1.89 Å, 1 V at 1.91 Å
O ×4 at 0.0545 0.7090 0.3728; neighbours 1 P at 1.53 Å, 1 Li at 2.01 Å, 1 V at 2.17 Å
O ×4 at 0.5367 0.7329 0.3073; neighbours 1 P at 1.53 Å, 1 V at 1.96 Å, 1 Li at 2.00 Å
O ×4 at 0.5091 0.9227 0.2454; neighbours 1 P at 1.53 Å, 1 V at 2.13 Å, 1 Li at 2.26 Å
O ×4 at 0.7524 0.5030 0.9951; neighbours 1 H at 1.02 Å, 1 P at 1.53 Å
O ×4 at 0.9224 0.5474 0.3249; neighbours 1 H at 0.98 Å, 1 P at 1.58 Å, 1 Li at 2.22 Å
O ×4 at 0.8128 0.6760 0.4830; neighbours 1 P at 1.52 Å, 1 V at 2.02 Å
O ×4 at 0.2639 0.9125 0.2364; neighbours 1 P at 1.52 Å, 1 V at 1.94 Å
Volume 146.8 Å³ per formula unit, formation energy -2.223 eV/atom

### YbGd3F12
Space group Pm (No. 6), 16 atoms in the conventional cell
Cell: a = 4.363 Å, b = 6.898 Å, c = 6.452 Å, β = 90.61 °
Yb ×1 at 0.9387 0.0000 0.8678; neighbours 9 F at 2.25–2.52 Å
Gd ×1 at 0.5649 0.0000 0.3682; neighbours 9 F at 2.30–2.47 Å
Gd ×1 at 0.0622 0.5000 0.1297; neighbours 9 F at 2.31–2.45 Å
Gd ×1 at 0.4385 0.5000 0.6341; neighbours 9 F at 2.32–2.47 Å
F ×1 at 0.0835 0.0000 0.5272; neighbours 1 Yb at 2.29 Å, 2 Gd at 2.35–2.47 Å
F ×1 at 0.4073 0.0000 0.0170; neighbours 2 Yb at 2.25–2.52 Å, 1 Gd at 2.36 Å
F ×1 at 0.9191 0.5000 0.4785; neighbours 3 Gd at 2.33–2.47 Å
F ×1 at 0.5780 0.5000 0.9827; neighbours 3 Gd at 2.31–2.45 Å
F ×2 at 0.6209 0.1848 0.6703; neighbours 1 Yb at 2.27 Å, 2 Gd at 2.33 Å
F ×2 at 0.8834 0.8166 0.1586; neighbours 1 Yb at 2.28 Å, 2 Gd at 2.32 Å
F ×2 at 0.3862 0.6871 0.3354; neighbours 3 Gd at 2.30–2.33 Å
F ×2 at 0.1134 0.3105 0.8332; neighbours 1 Yb at 2.28 Å, 2 Gd at 2.33 Å
Volume 194.1 Å³ per formula unit, formation energy -4.357 eV/atom

---

Mg6LaNb polymorphs (±5 kJ/mol)

a) Amm2, 188.8 Å³ per formula unit, energy above the lowest 11.2 kJ/mol; a = 5.157 Å, b = 6.121 Å, c = 11.962 Å
   La (0.500, 0.000, 0.179): 2 Nb at 3.07 Å, 14 Mg at 3.25–4.28 Å, 2 La at 5.16 Å
   Mg (0.500, 0.253, 0.425): 8 Mg at 3.03–3.31 Å, 2 Nb at 3.23–3.49 Å, 2 La at 3.33–3.39 Å
   Mg (0.000, 0.738, 0.078): 6 Mg at 2.92–3.20 Å, 2 Nb at 3.13 Å, 2 La at 3.26 Å
   Mg (0.000, 0.000, 0.345): 8 Mg at 3.10–3.16 Å, 2 La at 3.25 Å
   Mg (0.000, 0.500, 0.306): 8 Mg at 3.09–3.31 Å, 2 Nb at 3.10 Å, 4 La at 4.28 Å
   Nb (0.500, 0.500, 0.163): 2 La at 3.07 Å, 10 Mg at 3.10–3.49 Å

b) Amm2, 187.3 Å³ per formula unit, energy above the lowest 0.0 kJ/mol; a = 5.064 Å, b = 6.428 Å, c = 11.511 Å
   La (0.500, 0.500, 0.305): 2 Nb at 2.90 Å, 10 Mg at 3.10–3.50 Å, 2 La at 5.06 Å
   Mg (0.500, 0.739, 0.072): 8 Mg at 3.01–3.44 Å, 2 La at 3.10–3.50 Å, 2 Nb at 3.23 Å
   Mg (0.500, 0.000, 0.333): 10 Mg at 3.12–3.44 Å, 2 La at 3.23 Å
   Mg (0.000, 0.245, 0.430): 8 Mg at 3.01–3.33 Å, 2 Nb at 3.28–3.31 Å, 2 La at 3.34 Å
   Mg (0.000, 0.000, 0.175): 10 Mg at 3.12–3.33 Å, 2 Nb at 3.22 Å
   Nb (0.000, 0.500, 0.183): 2 La at 2.90 Å, 10 Mg at 3.22–3.31 Å

---

Mg14LaNb polymorphs (±7 meV/atom)

A) Amm2, 371.0 Å³ per formula unit, energy above the lowest 0 meV/atom; a = 10.397 Å, b = 6.195 Å, c = 11.521 Å
   La: 2 Nb at 3.10 Å, 14 Mg at 3.24–4.27 Å
   Mg: 8 to 12 Mg at 3.02–3.37 Å, 0 to 2 Nb at 3.05–3.41 Å, 0 to 2 La at 3.24–4.27 Å
   Nb: 10 Mg at 3.05–3.41 Å, 2 La at 3.10 Å

B) P-6m2, 372.6 Å³ per formula unit, energy above the lowest 10 meV/atom; a = 6.497 Å, c = 10.192 Å
   La: 12 Mg at 3.25–3.27 Å
   Mg: 10 to 12 Mg at 3.06–3.42 Å, 0 to 2 La at 3.25–3.27 Å, 0 to 2 Nb at 3.02–3.25 Å
   Nb: 12 Mg at 3.02–3.25 Å

---

Na6LaNb3Si6O24 polymorphs

a) P1, 521.5 Å³ per formula unit, energy above the lowest 0 meV/atom
   Na: 6 to 7 O at 2.26–3.05 Å
   La: 6 O at 2.29–2.54 Å
   Nb: 6 O at 1.88–2.08 Å
   Si: 4 O at 1.58–1.69 Å
   O: 1 Si at 1.58–1.69 Å, 0 to 1 Nb at 1.88–2.08 Å, 0 to 3 Na at 2.26–3.05 Å, 0 to 1 La at 2.29–2.54 Å
b) P1, 518.0 Å³ per formula unit, energy above the lowest 11 meV/atom
   Na: 6 to 8 O at 2.19–2.97 Å
   La: 6 to 9 O at 2.25–3.35 Å
   Nb: 6 O at 1.86–2.08 Å
   Si: 4 O at 1.57–1.69 Å
   O: 1 Si at 1.57–1.69 Å, 0 to 1 La at 2.25–3.35 Å, 0 to 3 Na at 2.19–2.97 Å, 0 to 1 Nb at 1.86–2.08 Å